# Crystal structure (calculated, machine-learned potential, ±0.03 eV/atom)

Ba2ErInTe5
Space group Cmc2_1 (No. 36), 36 atoms in the conventional cell
Cell: a = 4.498 Å, b = 20.022 Å, c = 14.075 Å
Ba ×4 at 0.5000 0.3691 0.1848
Ba ×4 at 0.5000 0.3810 0.8176
Er ×4 at 0.5000 0.2911 0.4822
In ×4 at 0.5000 0.0559 0.0654
Te ×4 at 0.5000 0.1438 0.4991
Te ×4 at 0.5000 0.2080 0.8397
Te ×4 at 0.5000 0.1906 0.1341
Te ×4 at 0.0000 0.4957 0.2379
Te ×4 at 0.5000 0.4498 0.4474
Volume 316.9 Å³ per formula unit, formation energy -1.554 eV/atom